Crystal structure (calculated, ±3 kJ/mol per atom)

### CoN2S2O14
Space group Pc (No. 7), 38 atoms in the conventional cell
Cell: a = 5.517 Å, b = 8.826 Å, c = 10.712 Å, β = 94.08 °
Co ×2 at 0.8877 0.2668 0.5211; neighbours 5 O at 1.77–2.06 Å
S ×2 at 0.2829 0.9773 0.0042; neighbours 4 O at 1.42–1.62 Å
S ×2 at 0.5954 0.5215 0.4842; neighbours 4 O at 1.42–1.62 Å
N ×2 at 0.9764 0.2292 0.7924; neighbours 2 O at 1.17–1.22 Å
N ×2 at 0.3215 0.7369 0.7405; neighbours 2 O at 1.11 Å
O ×2 at 0.4928 0.1978 0.2598; neighbours 1 N at 1.11 Å
O ×2 at 0.8332 0.8663 0.3067; neighbours 1 N at 1.17 Å
O ×2 at 0.1618 0.1667 0.4580; neighbours 1 S at 1.50 Å, 1 Co at 1.92 Å
O ×2 at 0.6122 0.6203 0.0610; neighbours 1 S at 1.50 Å, 1 Co at 1.89 Å
O ×2 at 0.1548 0.0483 0.0998; neighbours 1 S at 1.43 Å
O ×2 at 0.8784 0.5721 0.4922; neighbours 1 O at 1.46 Å, 1 S at 1.62 Å
O ×2 at 0.5252 0.9226 0.0870; neighbours 1 O at 1.43 Å, 1 S at 1.62 Å
O ×2 at 0.5223 0.4916 0.3558; neighbours 1 S at 1.43 Å
O ×2 at 0.3562 0.0617 0.9006; neighbours 1 S at 1.42 Å
O ×2 at 0.4788 0.6415 0.5451; neighbours 1 S at 1.42 Å
O ×2 at 0.7253 0.0940 0.5099; neighbours 1 O at 1.43 Å, 1 Co at 1.77 Å
O ×2 at 0.0102 0.5631 0.9584; neighbours 1 O at 1.46 Å, 1 Co at 1.80 Å
O ×2 at 0.0370 0.2971 0.7008; neighbours 1 N at 1.22 Å, 1 Co at 2.06 Å
O ×2 at 0.1490 0.6725 0.7222; neighbours 1 N at 1.11 Å
Volume 260.1 Å³ per formula unit, formation energy -1133 kJ/mol


### MgCuNd2O4
Space group P-4m2 (No. 115), 8 atoms in the conventional cell
Cell: a = 3.332 Å, c = 10.484 Å
Nd ×2; neighbours 6 O at 2.36–2.43 Å
Mg ×1; neighbours 4 O at 2.00 Å
Cu ×1; neighbours 2 O at 1.85 Å
O ×2; neighbours 2 Mg at 2.00 Å, 2 Nd at 2.36 Å
O ×2; neighbours 1 Cu at 1.85 Å, 4 Nd at 2.43 Å
Volume 116.4 Å³ per formula unit, formation energy -2105 kJ/mol